Li24CrTi11O36 polymorphs (calculated, ±11 kcal/mol)

a) P1, 623.8 Å³ per formula unit, relative energy 0.3 kcal/mol; a = 5.034 Å, b = 9.641 Å, c = 13.273 Å, α = 88.3 °, β = 79.2 °, γ = 80.3 °
   Li: 6 O at 2.00–2.28 Å
   Ti: 6 O at 1.89–2.02 Å, 0 to 2 Ti at 2.89 Å
   Cr: 6 O at 1.83–1.99 Å
   O: 1 to 2 Ti at 1.89–2.02 Å, 4 Li at 2.00–2.28 Å, 0 to 1 Cr at 1.83–1.99 Å

b) C2, 623.8 Å³ per formula unit, relative energy 0.0 kcal/mol; a = 15.119 Å, b = 8.682 Å, c = 9.639 Å, β = 99.6 °
   Li: 6 O at 2.01–2.25 Å
   Ti: 6 O at 1.90–2.04 Å, 0 to 2 Ti at 2.89 Å
   Cr: 6 O at 1.83–1.98 Å
   O: 1 to 2 Ti at 1.90–2.04 Å, 4 Li at 2.01–2.25 Å, 0 to 1 Cr at 1.83–1.98 Å

* * *

Relaxed crystal structures (±5 kJ/mol per atom)

TiCr3Al2C2
Space group P3m1 (No. 156), 8 atoms in the conventional cell
Cell: a = 2.903 Å, c = 12.898 Å
Ti ×1 at 0.6667 0.3333 0.5844; neighbours 3 C at 2.07 Å, 3 Cr at 2.82 Å, 3 Al at 2.83 Å, 6 Ti at 2.90 Å
Al ×1 at 0.6667 0.3333 0.2465; neighbours 6 Cr at 2.67 Å, 6 Al at 2.90 Å
Al ×1 at 0.3333 0.6667 0.7615; neighbours 3 Cr at 2.65 Å, 3 Ti at 2.83 Å, 6 Al at 2.90 Å
Cr ×1 at 0.3333 0.6667 0.4089; neighbours 3 C at 1.98 Å, 3 Al at 2.68 Å, 3 Ti at 2.82 Å, 6 Cr at 2.90 Å
Cr ×1 at 0.3333 0.6667 0.0852; neighbours 3 C at 1.98 Å, 3 Al at 2.67 Å, 9 Cr at 2.70–2.90 Å
Cr ×1 at 0.6667 0.3333 0.9206; neighbours 3 C at 1.98 Å, 3 Al at 2.65 Å, 9 Cr at 2.70–2.90 Å
C ×1 at 0.0000 0.0000 0.4900; neighbours 3 Cr at 1.98 Å, 3 Ti at 2.07 Å
C ×1 at 0.0000 0.0000 0.0029; neighbours 6 Cr at 1.98 Å
Volume 94.1 Å³ per formula unit, formation energy -245 kJ/mol

---

Na2CoH8S2O12
Space group P2_1/c (No. 14), 50 atoms in the conventional cell
Cell: a = 5.455 Å, b = 8.182 Å, c = 11.030 Å, β = 99.90 °
Na ×4 at 0.6233 0.9267 0.8634; neighbours 6 O at 2.34–2.54 Å
Co ×2 at 0.5000 0.5000 0.0000; neighbours 6 O at 2.07–2.13 Å
H ×4 at 0.7361 0.2808 0.5148; neighbours 1 O at 0.97 Å
H ×4 at 0.8272 0.1984 0.6387; neighbours 1 O at 0.98 Å
H ×4 at 0.2778 0.8610 0.6580; neighbours 1 O at 0.98 Å
H ×4 at 0.2674 0.0513 0.6821; neighbours 1 O at 0.98 Å
S ×4 at 0.1243 0.2123 0.8636; neighbours 4 O at 1.46–1.49 Å
O ×4 at 0.7087 0.5845 0.5788; neighbours 1 S at 1.46 Å, 2 Na at 2.34–2.40 Å
O ×4 at 0.1801 0.1299 0.4273; neighbours 1 S at 1.48 Å, 1 Co at 2.08 Å
O ×4 at 0.8617 0.3291 0.3697; neighbours 1 S at 1.48 Å, 1 Na at 2.38 Å
O ×4 at 0.6239 0.0383 0.3350; neighbours 2 H at 0.98 Å, 1 Co at 2.07 Å, 1 Na at 2.38 Å
O ×4 at 0.6769 0.2837 0.0781; neighbours 2 H at 0.97 Å, 1 Co at 2.13 Å, 1 Na at 2.54 Å
O ×4 at 0.1456 0.2291 0.7318; neighbours 1 S at 1.49 Å, 1 Na at 2.40 Å
Volume 242.5 Å³ per formula unit, formation energy -3653 kJ/mol

---

CaCuSi2O6
Space group Pbca (No. 61), 80 atoms in the conventional cell
Cell: a = 5.427 Å, b = 18.747 Å, c = 9.521 Å
Ca ×8 at 0.5880 0.6235 0.6469; neighbours 6 O at 2.25–2.41 Å
Cu ×8 at 0.4087 0.1271 0.4980; neighbours 4 O at 1.87–2.12 Å
Si ×8 at 0.5795 0.2232 0.1669; neighbours 4 O at 1.61–1.65 Å
Si ×8 at 0.7714 0.5254 0.3340; neighbours 4 O at 1.61–1.65 Å
O ×8 at 0.8763 0.6836 0.0188; neighbours 1 Si at 1.61 Å, 1 Cu at 1.88 Å, 1 Ca at 2.25 Å
O ×8 at 0.3126 0.9307 0.5231; neighbours 1 Si at 1.61 Å, 1 Cu at 1.87 Å, 1 Ca at 2.27 Å
O ×8 at 0.7673 0.0605 0.8491; neighbours 1 Si at 1.62 Å, 1 Cu at 2.07 Å, 2 Ca at 2.26–2.39 Å
O ×8 at 0.9995 0.9525 0.7291; neighbours 2 Si at 1.64 Å
O ×8 at 0.9297 0.8090 0.1568; neighbours 1 Si at 1.61 Å, 1 Cu at 2.12 Å, 2 Ca at 2.25–2.41 Å
O ×8 at 0.1799 0.6975 0.2394; neighbours 2 Si at 1.64 Å
Volume 121.1 Å³ per formula unit, formation energy -2677 kJ/mol

---

CsMgAlF6
Space group Imma (No. 74), 36 atoms in the conventional cell
Cell: a = 6.991 Å, b = 7.148 Å, c = 9.992 Å
Cs ×4 at 0.5000 0.7500 0.8757; neighbours 18 F at 2.99–3.66 Å
Mg ×4 at 0.0000 0.5000 0.0000; neighbours 6 F at 1.94–1.99 Å
Al ×4 at 0.2500 0.2500 0.7500; neighbours 6 F at 1.78–1.82 Å
F ×4 at 0.5000 0.2500 0.8025; neighbours 2 Al at 1.82 Å, 3 Cs at 3.22–3.65 Å
F ×4 at 0.0000 0.7500 0.9238; neighbours 2 Mg at 1.94 Å, 3 Cs at 2.99–3.53 Å
F ×16 at 0.7031 0.4271 0.6288; neighbours 1 Al at 1.78 Å, 1 Mg at 1.99 Å, 3 Cs at 3.10–3.66 Å
Volume 124.8 Å³ per formula unit, formation energy -3306 kJ/mol

* * *

LiCrVP4O14 polymorphs (±7 meV/atom)

1) P1, 246.5 Å³ per formula unit, relative energy 0 meV/atom; a = 4.779 Å, b = 6.885 Å, c = 7.881 Å, α = 90.1 °, β = 90.4 °, γ = 108.1 °
   Li: 4 O at 1.92–2.09 Å
   V: 6 O at 1.83–1.99 Å
   Cr: 6 O at 1.94–2.00 Å
   P: 4 O at 1.48–1.60 Å
   O: 1 to 2 P at 1.48–1.60 Å, 0 to 1 V at 1.83–1.99 Å, 0 to 1 Li at 1.92–2.09 Å, 0 to 1 Cr at 1.94–2.00 Å

2) P1, 247.2 Å³ per formula unit, relative energy 0 meV/atom; a = 4.765 Å, b = 6.875 Å, c = 7.911 Å, α = 90.2 °, β = 90.8 °, γ = 107.5 °
   Li: 4 O at 1.91–2.07 Å
   V: 6 O at 1.83–1.99 Å
   Cr: 6 O at 1.94–2.02 Å
   P: 4 O at 1.49–1.63 Å
   O: 1 to 2 P at 1.49–1.63 Å, 0 to 1 V at 1.83–1.99 Å, 0 to 1 Cr at 1.94–2.02 Å, 0 to 1 Li at 1.91–2.07 Å

3) P1, 246.3 Å³ per formula unit, relative energy 1 meV/atom; a = 7.071 Å, b = 7.870 Å, c = 13.390 Å, α = 90.0 °, β = 97.4 °, γ = 90.1 °
   Li: 4 O at 1.93–2.10 Å
   V: 6 O at 1.83–1.98 Å
   Cr: 6 O at 1.93–2.01 Å
   P: 4 O at 1.48–1.62 Å
   O: 1 to 2 P at 1.48–1.62 Å, 0 to 1 Cr at 1.93–2.01 Å, 0 to 1 Li at 1.93–2.10 Å, 0 to 1 V at 1.83–1.98 Å